Crystal structure (computed, ±0.03 eV/atom)

BiI4
Space group Imma (No. 74), 20 atoms in the conventional cell
Cell: a = 8.515 Å, b = 8.640 Å, c = 11.185 Å
Bi ×4 at 0.0000 0.5000 0.0000
I ×8 at 0.5000 0.5661 0.7708
I ×8 at 0.7487 0.2500 0.9521
Volume 205.7 Å³ per formula unit, formation energy −0.174 eV/atom